Lowest-energy products of mixtures of solids, 0 K (computed, machine-learned potential)

3 Dy2S3 + Ga2S3 → 2 Dy3GaS6   -37 ± 40 kJ/mol
CsBr + La: no products of lower energy found

Polymorphs of MgDy2S4 (±7 meV/atom)

1) Pnma, 159.1 Å³ per formula unit, energy above the lowest 69 meV/atom; a = 12.576 Å, b = 3.827 Å, c = 13.226 Å
   Dy: 6 S at 2.64–2.82 Å
   Mg: 5 S at 2.54–2.62 Å
   S: 0 to 3 Mg at 2.54–2.62 Å, 2 to 4 Dy at 2.64–2.82 Å
2) I-42d, 139.6 Å³ per formula unit, energy above the lowest 58 meV/atom; a = 8.126 Å, c = 8.459 Å
   Dy: 8 S at 2.68–3.12 Å
   Mg: 4 S at 2.58 Å
   S: 1 Mg at 2.58 Å, 4 Dy at 2.68–3.12 Å
3) Pca2_1, 149.6 Å³ per formula unit, energy above the lowest 0 meV/atom; a = 12.590 Å, b = 7.506 Å, c = 12.661 Å
   Dy: 6 to 7 S at 2.65–3.00 Å
   Mg: 6 S at 2.53–2.71 Å
   S: 1 to 2 Mg at 2.53–2.71 Å, 3 to 4 Dy at 2.65–3.00 Å
4) Fd-3m, 170.2 Å³ per formula unit, energy above the lowest 15 meV/atom; a = 11.084 Å
   Dy: 6 S at 2.72 Å
   Mg: 4 S at 2.48 Å
   S: 1 Mg at 2.48 Å, 3 Dy at 2.72 Å

Crystal structure (±0.03 eV/atom)

MgDy2S4
Space group I-42d (No. 122), 28 atoms in the conventional cell
Cell: a = 8.126 Å, c = 8.459 Å
Dy ×8 at 0.1349 0.2500 0.6250
Mg ×4 at 0.5000 0.5000 0.5000
S ×16 at 0.0669 0.1965 0.3128
Volume 139.6 Å³ per formula unit, formation energy -2.136 eV/atom

Bond lengths by coordination number

bond: Dy–S, Dy–S, Dy–S
neighbours: 6, 7, 8
average length, median (Å): 2.71, 2.81, 2.88
average length, middle 80% (Å): 2.68–2.76, 2.76–2.85, 2.83–2.92
crystals: 57, 23, 30
example: Cu2DyS2, Pb3Dy2Sn3S12, Dy4Si3S12

| bond | neighbours | average length, median (Å) | average length, middle 80% (Å) | crystals | example |
| --- | --- | --- | --- | --- | --- |
| Dy(III)–S | 6 | 2.72 | 2.69–2.76 | 17 | MgDy4S7 |
| Dy(III)–S | 7 | 2.82 | 2.76–2.85 | 6 | Dy3GaS6 |
| Dy(III)–S | 8 | 2.87 | 2.86–2.89 | 6 | Dy2HfS5 |

Lowest-energy products of mixtures of solids, 0 K

Dy2S3 + Cd: no products of lower energy found
RuSe2 + Pt: no products of lower energy found

Dy2S3 + ZnS: no products of lower energy found

Ge3N4 + 3 Hf → 3 Ge + Hf3N4
Formation energies (kJ/mol): Ge3N4 −114; Hf 0; Ge 0; Hf3N4 −1191.
ΔE = 3×(0) + 1×(−1191) − 1×(−114) − 3×(0) = −1077 ± 80 kJ/mol

FeCl2 + ErCl3: no products of lower energy found

3 GeF2 + 2 Cr → 3 Ge + 2 CrF3
Formation energies (kJ/mol): GeF2 −626.4; Cr 0.0; Ge 0.0; CrF3 −1148.1.
ΔE = 3×(0.0) + 2×(−1148.1) − 3×(−626.4) − 2×(0.0) ≈ −417 ± 20 kJ/mol

Yb2S3 + Nd2S3 → 2 YbNdS3
Formation energies (kJ/mol): Yb2S3 −986.5; Nd2S3 −1168.2; YbNdS3 −1094.0.
ΔE = 2×(−1094.0) − 1×(−986.5) − 1×(−1168.2) ≈ −33 ± 20 kJ/mol

TbN + Be3N2: no products of lower energy found

Dy2S3 + Ga: no products of lower energy found
Ac2O3 + 3 Be → 2 Ac + 3 BeO   -0.69 ± 0.16 eV